## Crystal structure (computed, ±3 kJ/mol per atom)

NaScSnP2SO12
Space group Cc (No. 9), 72 atoms in the conventional cell
Cell: a = 15.058 Å, b = 8.646 Å, c = 8.933 Å, β = 124.08 °
Na ×4 at 0.2452 0.2691 0.5041; neighbours 6 O at 2.35–2.60 Å
Sc ×4 at 0.3953 0.2589 0.9310; neighbours 6 O at 1.97–2.17 Å
Sn ×4 at 0.1053 0.2507 0.0600; neighbours 6 O at 1.98–2.10 Å
P ×4 at 0.5038 0.4556 0.7466; neighbours 4 O at 1.50–1.54 Å
P ×4 at 0.1435 0.3998 0.7485; neighbours 4 O at 1.50–1.55 Å
S ×4 at 0.3515 0.8923 0.7481; neighbours 4 O at 1.44–1.48 Å
O ×4 at 0.5702 0.5563 0.9177; neighbours 1 P at 1.54 Å, 1 Sn at 1.99 Å
O ×4 at 0.4505 0.8366 0.9146; neighbours 1 S at 1.48 Å, 1 Sn at 2.07 Å
O ×4 at 0.6523 0.8717 0.9276; neighbours 1 P at 1.55 Å, 1 Sn at 1.98 Å
O ×4 at 0.9389 0.9484 0.0780; neighbours 1 P at 1.50 Å, 1 Sc at 1.97 Å
O ×4 at 0.0376 0.6538 0.0874; neighbours 1 P at 1.50 Å, 1 Sc at 2.00 Å
O ×4 at 0.8456 0.6501 0.0865; neighbours 1 S at 1.44 Å, 1 Sc at 2.13 Å
O ×4 at 0.0879 0.1422 0.2415; neighbours 1 P at 1.54 Å, 1 Sn at 2.01 Å, 1 Na at 2.47 Å
O ×4 at 0.1530 0.4224 0.2423; neighbours 1 P at 1.55 Å, 1 Sn at 2.02 Å, 1 Na at 2.35 Å
O ×4 at 0.2641 0.1832 0.2510; neighbours 1 S at 1.48 Å, 1 Sn at 2.10 Å, 1 Na at 2.54 Å
O ×4 at 0.4276 0.3489 0.7574; neighbours 1 P at 1.52 Å, 1 Sc at 2.02 Å, 1 Na at 2.48 Å
O ×4 at 0.3421 0.0591 0.7537; neighbours 1 S at 1.45 Å, 1 Sc at 2.17 Å, 1 Na at 2.60 Å
O ×4 at 0.2357 0.3226 0.7540; neighbours 1 P at 1.52 Å, 1 Sc at 2.08 Å, 1 Na at 2.36 Å
Volume 240.8 Å³ per formula unit, formation energy -4320 kJ/mol